## LiSr2Cd polymorphs (calculated, from a machine-learned potential, ±3 kJ/mol)

A) Fm-3m, 135.5 Å³ per formula unit, energy above the lowest 0.0 kJ/mol; a = 8.153 Å
   Sr (0.750, 0.750, 0.250): 4 Li at 3.53 Å, 4 Cd at 3.53 Å, 6 Sr at 4.08 Å
   Li (0.000, 0.000, 0.500): 8 Sr at 3.53 Å
   Cd (0.000, 0.500, 0.500): 8 Sr at 3.53 Å

B) Fm-3m, 135.2 Å³ per formula unit, energy above the lowest 0.0 kJ/mol; a = 8.147 Å
   Sr (0.750, 0.750, 0.250): 4 Cd at 3.53 Å, 4 Li at 3.53 Å, 6 Sr at 4.07 Å
   Li (0.500, 0.500, 0.000): 8 Sr at 3.53 Å
   Cd (0.000, 0.000, 0.500): 8 Sr at 3.53 Å

---

## LiSr2CdWO6 polymorphs (±7 meV/atom)

a) P1, 148.5 Å³ per formula unit, relative energy 3 meV/atom
   Sr: 7 to 9 O at 2.37–3.38 Å
   Li: 4 O at 1.83–2.41 Å
   Cd: 5 O at 2.12–2.45 Å
   W: 6 O at 1.88–2.08 Å
   O: 0 to 1 Li at 1.83–2.41 Å, 1 W at 1.88–2.08 Å, 0 to 1 Cd at 2.12–2.45 Å, 2 to 4 Sr at 2.37–3.38 Å

b) P-1, 148.3 Å³ per formula unit, relative energy 0 meV/atom
   Sr: 8 O at 2.47–3.30 Å
   Li: 6 O at 2.02–2.44 Å
   Cd: 4 O at 2.16 Å
   W: 6 O at 1.89–2.04 Å
   O: 1 Li at 2.02–2.44 Å, 1 W at 1.89–2.04 Å, 0 to 1 Cd at 2.16 Å, 2 to 4 Sr at 2.47–3.30 Å

---

## LiSr2CrZrO6 polymorphs

a) Immm, 133.7 Å³ per formula unit, relative energy 5 meV/atom
   Sr: 12 O at 2.66–3.17 Å
   Li: 4 O at 1.96 Å
   Zr: 6 O at 2.04–2.14 Å
   Cr: 6 O at 1.94–2.08 Å
   O: 1 Cr at 1.94–2.08 Å, 0 to 1 Li at 1.96 Å, 1 Zr at 2.04–2.14 Å, 4 Sr at 2.66–3.17 Å

b) P1, 134.0 Å³ per formula unit, relative energy 0 meV/atom
   Sr: 11 to 12 O at 2.40–3.34 Å
   Li: 3 O at 1.74–1.82 Å
   Zr: 6 O at 1.99–2.16 Å
   Cr: 6 O at 1.94–2.08 Å
   O: 0 to 1 Li at 1.74–1.82 Å, 1 Cr at 1.94–2.08 Å, 1 Zr at 1.99–2.16 Å, 3 to 4 Sr at 2.40–3.34 Å

---

## LiSr2FeO3F polymorphs (±5 kJ/mol)

1) Amm2, 115.1 Å³ per formula unit, relative energy 17.9 kJ/mol
   Sr: 3 O at 2.39–2.62 Å, 4 F at 2.58 Å
   Sr: 5 O at 2.47–2.60 Å, 1 F at 2.51 Å
   Li: 4 O at 1.90–2.08 Å
   Fe: 4 O at 1.94–1.99 Å
   O: 2 Fe at 1.99 Å, 2 Li at 2.08 Å, 2 Sr at 2.62 Å
   O: 2 Li at 1.90 Å, 2 Fe at 1.94 Å, 1 Sr at 2.47 Å
   O: 5 Sr at 2.39–2.60 Å
   F: 5 Sr at 2.51–2.58 Å

2) Pmmm, 106.5 Å³ per formula unit, relative energy 0.0 kJ/mol
   Sr: 6 O at 2.56–2.65 Å, 2 F at 2.58 Å
   Li: 2 F at 1.97 Å, 2 O at 2.00 Å
   Fe: 4 O at 1.97–2.00 Å
   O: 2 Fe at 1.97 Å, 4 Sr at 2.65 Å
   O: 2 Fe at 2.00 Å, 4 Sr at 2.63 Å
   O: 2 Li at 2.00 Å, 4 Sr at 2.56 Å
   F: 2 Li at 1.97 Å, 4 Sr at 2.58 Å

3) P1, 126.1 Å³ per formula unit, relative energy 48.2 kJ/mol
   Sr: 4 O at 2.39–2.62 Å, 2 F at 2.47–2.64 Å
   Sr: 5 O at 2.39–3.01 Å, 1 F at 2.44 Å
   Li: 1 F at 1.86 Å, 3 O at 1.95–2.22 Å
   Fe: 3 O at 1.85–1.91 Å
   O: 1 Fe at 1.91 Å, 2 Li at 2.06–2.22 Å, 2 Sr at 2.39 Å
   O: 1 Fe at 1.90 Å, 1 Li at 1.95 Å, 4 Sr at 2.58–3.01 Å
   O: 1 Fe at 1.85 Å, 3 Sr at 2.42–2.51 Å
   F: 1 Li at 1.86 Å, 3 Sr at 2.44–2.64 Å